## Relaxed crystal structures (computed, ±0.05 eV/atom)

Cu2Nb3Se6
Space group Cmc2_1 (No. 36), 44 atoms in the conventional cell
Cell: a = 3.492 Å, b = 18.108 Å, c = 13.636 Å
Nb ×4 at 0.0000 0.7216 0.2459; neighbours 6 Se at 2.57–2.64 Å
Nb ×4 at 0.5000 0.8915 0.2510; neighbours 6 Se at 2.58–2.60 Å
Nb ×4 at 0.0000 0.0565 0.2533; neighbours 6 Se at 2.59–2.67 Å
Cu ×4 at 0.0000 0.7195 0.0355; neighbours 4 Se at 2.32–2.43 Å
Cu ×4 at 0.0000 0.9460 0.9635; neighbours 4 Se at 2.31–2.42 Å
Se ×4 at 0.0000 0.7168 0.6264; neighbours 2 Cu at 2.43 Å, 3 Nb at 2.60–2.64 Å
Se ×4 at 0.5000 0.8940 0.6286; neighbours 1 Cu at 2.42 Å, 3 Nb at 2.60–2.63 Å
Se ×4 at 0.0000 0.0537 0.6327; neighbours 1 Cu at 2.31 Å, 3 Nb at 2.58 Å
Se ×4 at 0.5000 0.7778 0.3653; neighbours 1 Cu at 2.32 Å, 3 Nb at 2.58 Å
Se ×4 at 0.0000 0.9408 0.3742; neighbours 1 Cu at 2.38 Å, 3 Nb at 2.58–2.67 Å
Se ×4 at 0.5000 0.1173 0.3734; neighbours 2 Cu at 2.42 Å, 3 Nb at 2.57–2.63 Å
Volume 215.6 Å³ per formula unit, formation energy -0.858 eV/atom

CuNbSe2
Space group P6_3mc (No. 186), 8 atoms in the conventional cell
Cell: a = 3.503 Å, c = 13.966 Å
Nb ×2 at 0.6667 0.3333 0.7461; neighbours 6 Se at 2.59–2.63 Å
Cu ×2 at 0.6667 0.3333 0.9641; neighbours 4 Se at 2.32–2.44 Å
Se ×2 at 0.6667 0.3333 0.3660; neighbours 3 Cu at 2.44 Å, 3 Nb at 2.63 Å
Se ×2 at 0.3333 0.6667 0.6299; neighbours 1 Cu at 2.32 Å, 3 Nb at 2.59 Å
Volume 74.2 Å³ per formula unit, formation energy -0.762 eV/atom
Same arrangement of atoms: ZnMoN2, CuTaS2

CuNb6Se8
Space group P-3 (No. 147), 15 atoms in the conventional cell
Cell: a = 9.857 Å, c = 3.473 Å
Nb ×6 at 0.1088 0.6215 0.7496; neighbours 6 Se at 2.58–2.75 Å, 2 Nb at 2.86 Å
Cu ×1 at 0.0000 0.0000 0.0000; neighbours 6 Se at 3.14 Å
Se ×6 at 0.2744 0.9434 0.7512; neighbours 4 Nb at 2.58–2.75 Å, 1 Cu at 3.14 Å
Se ×2 at 0.6667 0.3333 0.7502; neighbours 6 Nb at 2.67 Å
Volume 292.3 Å³ per formula unit, formation energy -0.849 eV/atom
Same arrangement of atoms: PbNb6S8, TlNb6Se8, AgNb6Se8

Cu6TaNbSe8
Space group F-43m (No. 216), 64 atoms in the conventional cell
Cell: a = 11.250 Å
Ta ×4 at 0.5000 0.5000 0.0000; neighbours 4 Se at 2.44 Å, 6 Cu at 2.82 Å
Nb ×4 at 0.0000 0.5000 0.0000; neighbours 4 Se at 2.44 Å
Cu ×24 at 0.7496 0.0000 0.0000; neighbours 4 Se at 2.44 Å, 1 Ta at 2.82 Å
Se ×16 at 0.6254 0.1254 0.8746; neighbours 3 Cu at 2.44 Å, 1 Nb at 2.44 Å
Se ×16 at 0.6252 0.6252 0.8748; neighbours 3 Cu at 2.44 Å, 1 Ta at 2.44 Å
Volume 355.9 Å³ per formula unit, formation energy -0.613 eV/atom

Cu3NbTe2Se2
Space group Cmm2 (No. 35), 16 atoms in the conventional cell
Cell: a = 8.069 Å, b = 8.250 Å, c = 5.747 Å
Nb ×2 at 0.5000 0.0000 0.9977; neighbours 2 Se at 2.45 Å, 2 Te at 2.65 Å
Cu ×4 at 0.2500 0.7500 0.9878; neighbours 2 Se at 2.44 Å, 2 Te at 2.60 Å
Cu ×2 at 0.5000 0.0000 0.5035; neighbours 2 Se at 2.44 Å, 2 Te at 2.58 Å
Te ×4 at 0.7689 0.0000 0.2612; neighbours 3 Cu at 2.58–2.60 Å, 1 Nb at 2.65 Å
Se ×4 at 0.0000 0.2586 0.7503; neighbours 3 Cu at 2.44 Å, 1 Nb at 2.45 Å
Volume 191.3 Å³ per formula unit, formation energy -0.486 eV/atom

Nb4CuSi
Space group P4/mcc (No. 124), 12 atoms in the conventional cell
Cell: a = 6.188 Å, c = 5.032 Å
Nb ×8 at 0.1571 0.6597 0.5000; neighbours 2 Si at 2.64 Å, 2 Cu at 2.66 Å, 11 Nb at 2.77–3.31 Å
Cu ×2 at 0.5000 0.5000 0.2500; neighbours 2 Cu at 2.52 Å, 8 Nb at 2.66 Å
Si ×2 at 0.0000 0.0000 0.2500; neighbours 2 Si at 2.52 Å, 8 Nb at 2.64 Å
Volume 96.3 Å³ per formula unit, formation energy -0.255 eV/atom
Same arrangement of atoms: Ta4CoP, Nb4NiP, Nb4CoP, Nb4CoSi